## Relaxed crystal structures (calculated, machine-learned potential, ±0.03 eV/atom)

### Ca2SnTaO6
Space group P1 (No. 1), 20 atoms in the conventional cell
Cell: a = 5.566 Å, b = 5.802 Å, c = 8.071 Å, α = 87.21 °, β = 89.68 °, γ = 89.67 °
Ca ×1 at 0.9848 0.0508 0.7671; neighbours 8 O at 2.23–3.04 Å
Ca ×1 at 0.5189 0.5663 0.7725; neighbours 8 O at 2.28–3.13 Å
Ca ×1 at 0.4950 0.4777 0.2716; neighbours 6 O at 2.27–2.70 Å
Ca ×1 at 0.9959 0.9663 0.2704; neighbours 6 O at 2.27–2.57 Å
Ta ×1 at 0.9957 0.4829 0.0138; neighbours 6 O at 1.86–2.38 Å
Ta ×1 at 0.0036 0.5073 0.5141; neighbours 6 O at 1.86–2.26 Å
Sn ×1 at 0.4941 0.0090 0.0147; neighbours 6 O at 2.15–2.66 Å
Sn ×1 at 0.4929 0.0164 0.5047; neighbours 6 O at 1.94–2.23 Å
O ×1 at 0.1934 0.2394 0.4392; neighbours 1 Ta at 1.99 Å, 1 Sn at 2.16 Å, 3 Ca at 2.41–3.04 Å
O ×1 at 0.7118 0.3261 0.5558; neighbours 1 Ta at 1.96 Å, 1 Sn at 2.23 Å, 3 Ca at 2.52–2.74 Å
O ×1 at 0.8048 0.7952 0.5388; neighbours 1 Ta at 2.02 Å, 1 Sn at 2.16 Å, 3 Ca at 2.57–2.76 Å
O ×1 at 0.3115 0.5850 0.0290; neighbours 1 Ta at 1.86 Å, 2 Ca at 2.27–2.37 Å, 1 Sn at 2.66 Å
O ×1 at 0.9069 0.5442 0.2427; neighbours 2 Ta at 1.96–2.26 Å, 2 Ca at 2.34–2.52 Å
O ×1 at 0.2758 0.7266 0.4376; neighbours 1 Ta at 2.06 Å, 1 Sn at 2.17 Å, 3 Ca at 2.35–3.13 Å
O ×1 at 0.7167 0.2948 0.9346; neighbours 1 Ta at 2.03 Å, 1 Sn at 2.15 Å, 2 Ca at 2.28–2.49 Å
O ×1 at 0.1372 0.1576 0.0356; neighbours 1 Ta at 2.04 Å, 1 Sn at 2.17 Å, 2 Ca at 2.29–2.44 Å
O ×1 at 0.3936 0.9636 0.7348; neighbours 2 Sn at 1.94–2.36 Å, 2 Ca at 2.34–2.41 Å
O ×1 at 0.8463 0.7414 0.9113; neighbours 1 Ta at 1.87 Å, 2 Ca at 2.23–2.40 Å, 1 Sn at 2.65 Å
O ×1 at 0.6096 0.0948 0.2809; neighbours 2 Sn at 1.95–2.32 Å, 2 Ca at 2.27–2.31 Å
O ×1 at 0.1114 0.4544 0.7308; neighbours 2 Ta at 1.86–2.38 Å, 2 Ca at 2.39–2.45 Å
Volume 130.2 Å³ per formula unit, formation energy -2.868 eV/atom

### CaZrTiSnO6
Space group F-43m (No. 216), 40 atoms in the conventional cell
Cell: a = 7.973 Å
Ca ×4 at 0.2500 0.7500 0.2500; neighbours 12 O at 2.82 Å
Zr ×4 at 0.0000 0.0000 0.0000; neighbours 6 O at 2.05 Å
Ti ×4 at 0.5000 0.0000 0.0000; neighbours 6 O at 1.93 Å
Sn ×4 at 0.7500 0.2500 0.7500; neighbours 12 O at 2.82 Å
O ×24 at 0.7425 0.0000 0.0000; neighbours 1 Ti at 1.93 Å, 1 Zr at 2.05 Å, 2 Ca at 2.82 Å, 2 Sn at 2.82 Å
Volume 126.7 Å³ per formula unit, formation energy -2.948 eV/atom
Same arrangement of atoms: NaSrTbMnO6, BaSrTbWO6, NaPrYFeO6, KEuBiSbO6

## Crystal structures of CaSn2O5 (±1.2 kcal/mol)

a) Pmmn, 105.2 Å³ per formula unit, energy above the lowest 18.8 kcal/mol; a = 3.693 Å, b = 11.396 Å, c = 4.997 Å; origin choice 2
   Ca (0.750, 0.250, 0.785): 8 O at 2.45–2.53 Å
   Sn (0.250, 0.414, 0.316): 5 O at 1.91–2.08 Å
   O (0.750, 0.750, 0.537): 2 Sn at 2.01 Å, 2 Ca at 2.45 Å
   O (0.750, 0.424, 0.490): 3 Sn at 2.05–2.08 Å, 1 Ca at 2.47 Å
   O (0.250, 0.115, 0.940): 1 Sn at 1.91 Å, 2 Ca at 2.53 Å

b) Cmcm, 111.9 Å³ per formula unit, energy above the lowest 0.0 kcal/mol; a = 3.906 Å, b = 10.734 Å, c = 10.671 Å
   Ca (0.500, 0.307, 0.250): 6 O at 2.17–2.44 Å
   Sn (0.000, 0.131, 0.063): 6 O at 1.98–2.25 Å
   O (0.500, 0.305, 0.750): 2 Sn at 2.11 Å, 2 Ca at 2.29 Å
   O (0.000, 0.307, 0.552): 3 Sn at 2.07–2.25 Å, 1 Ca at 2.44 Å
   O (0.500, 0.452, 0.109): 2 Sn at 1.98–2.04 Å, 1 Ca at 2.17 Å

## Crystal structures of Ca4Sn3S10 (±7 meV/atom)

a) Pbca, 381.8 Å³ per formula unit, relative energy 0 meV/atom; a = 6.651 Å, b = 7.074 Å, c = 32.462 Å
   Ca: 6 to 8 S at 2.74–3.47 Å
   Sn: 6 S at 2.46–2.63 Å
   S: 1 to 2 Sn at 2.46–2.63 Å, 2 to 3 Ca at 2.74–3.47 Å

b) P2_1/c, 385.2 Å³ per formula unit, relative energy 8 meV/atom; a = 16.724 Å, b = 6.642 Å, c = 7.057 Å, β = 100.7 °
   Ca: 6 to 8 S at 2.73–3.49 Å
   Sn: 6 S at 2.45–2.62 Å
   S: 1 to 2 Sn at 2.45–2.62 Å, 2 to 3 Ca at 2.73–3.49 Å

c) P1, 436.5 Å³ per formula unit, relative energy 91 meV/atom; a = 3.985 Å, b = 6.778 Å, c = 16.401 Å, α = 83.1 °, β = 83.1 °, γ = 89.9 °
   Ca: 5 to 7 S at 2.73–3.40 Å
   Sn: 4 to 5 S at 2.34–2.58 Å
   S: 1 to 2 Sn at 2.34–2.58 Å, 1 to 4 Ca at 2.73–3.40 Å

d) P2_1/c, 413.4 Å³ per formula unit, relative energy 39 meV/atom; a = 7.177 Å, b = 18.893 Å, c = 6.898 Å, β = 117.9 °
   Ca: 6 S at 2.74–2.99 Å
   Sn: 6 S at 2.43–3.16 Å
   S: 1 to 2 Sn at 2.43–3.16 Å, 2 to 3 Ca at 2.74–2.99 Å